Relaxed crystal structures (computed, ±3 kJ/mol per atom)

### Na2CoO3
Space group C2/m (No. 12), 24 atoms in the conventional cell
Cell: a = 9.850 Å, b = 5.850 Å, c = 6.104 Å, β = 110.49 °
Na ×2 at 0.0000 0.0000 0.5000
Na ×2 at 0.5000 0.5000 0.0000
Na ×4 at 0.8546 0.5000 0.2817
Co ×4 at 0.8376 0.5000 0.7634
O ×4 at 0.7058 0.5000 0.8808
O ×8 at 0.9173 0.7246 0.6869
Volume 82.4 Å³ per formula unit, formation energy -743 kJ/mol

---

### Na4CoO4
Space group P-1 (No. 2), 18 atoms in the conventional cell
Cell: a = 5.655 Å, b = 5.669 Å, c = 8.597 Å, α = 71.37 °, β = 81.05 °, γ = 68.33 °
Na ×2 at 0.7675 0.0216 0.4298
Na ×2 at 0.2409 0.1030 0.1808
Na ×2 at 0.2578 0.5522 0.3977
Na ×2 at 0.7510 0.2603 0.0131
Co ×2 at 0.2199 0.3428 0.7545
O ×2 at 0.9770 0.3334 0.3619
O ×2 at 0.6486 0.6524 0.0712
O ×2 at 0.0261 0.1338 0.8043
O ×2 at 0.4759 0.2054 0.6185
Volume 121.3 Å³ per formula unit, formation energy -1309 kJ/mol

---

### Na2CoO3
Space group C2/m (No. 12), 24 atoms in the conventional cell
Cell: a = 5.145 Å, b = 8.886 Å, c = 5.566 Å, β = 108.88 °
Na ×4 at 0.5000 0.3439 0.0000
Na ×2 at 0.5000 0.0000 0.0000
Na ×2 at 0.0000 0.0000 0.5000
Co ×4 at 0.5000 0.8297 0.5000
O ×4 at 0.3098 0.0000 0.3010
O ×8 at 0.2535 0.1914 0.6986
Volume 60.2 Å³ per formula unit, formation energy -832 kJ/mol